## Crystal structures (calculated, from a machine-learned potential, ±3 kJ/mol per atom)

Ba3MgV2O8
Space group P1 (No. 1), 14 atoms in the conventional cell
Cell: a = 5.861 Å, b = 6.807 Å, c = 6.808 Å, α = 73.15 °, β = 89.76 °, γ = 65.45 °
Ba ×1 at 0.8349 0.3254 0.4249; neighbours 8 O at 2.52–3.09 Å
Ba ×1 at 0.1324 0.7356 0.5754; neighbours 8 O at 2.61–3.10 Å
Ba ×1 at 0.0645 0.8412 0.0645; neighbours 8 O at 2.58–3.44 Å
Mg ×1 at 0.3973 0.2006 0.7130; neighbours 4 O at 1.96–2.10 Å
V ×1 at 0.3909 0.2114 0.2021; neighbours 4 O at 1.73–1.97 Å
V ×1 at 0.6301 0.7441 0.8217; neighbours 4 O at 1.71–1.89 Å
O ×1 at 0.3133 0.3734 0.9168; neighbours 1 V at 1.88 Å, 1 Mg at 2.00 Å, 2 Ba at 2.67–3.36 Å
O ×1 at 0.7113 0.6404 0.0846; neighbours 1 V at 1.71 Å, 3 Ba at 2.52–3.44 Å
O ×1 at 0.2126 0.0573 0.2644; neighbours 1 V at 1.74 Å, 3 Ba at 2.65–2.77 Å
O ×1 at 0.7170 0.0652 0.2607; neighbours 1 V at 1.73 Å, 3 Ba at 2.61–2.88 Å
O ×1 at 0.3037 0.3885 0.3971; neighbours 1 V at 1.97 Å, 1 Mg at 2.10 Å, 4 Ba at 2.78–3.00 Å
O ×1 at 0.7469 0.9726 0.7404; neighbours 1 V at 1.89 Å, 1 Mg at 1.96 Å, 3 Ba at 2.58–2.95 Å
O ×1 at 0.7090 0.5852 0.6551; neighbours 1 V at 1.72 Å, 3 Ba at 2.58–3.10 Å
O ×1 at 0.2862 0.9592 0.7542; neighbours 1 V at 1.89 Å, 1 Mg at 1.96 Å, 3 Ba at 2.58–3.09 Å
Volume 234.3 Å³ per formula unit, formation energy -3769 kJ/mol

Ba3MgWO6
Space group P1 (No. 1), 11 atoms in the conventional cell
Cell: a = 5.635 Å, b = 5.978 Å, c = 6.197 Å, α = 108.78 °, β = 99.56 °, γ = 106.96 °
Ba ×1 at 0.8325 0.6189 0.2831; neighbours 8 O at 2.66–3.40 Å
Ba ×1 at 0.4952 0.1123 0.5115; neighbours 6 O at 2.50–2.99 Å
Ba ×1 at 0.1508 0.4111 0.7665; neighbours 8 O at 2.42–3.33 Å
Mg ×1 at 0.4938 0.0031 0.9941; neighbours 5 O at 1.99–2.13 Å
W ×1 at 0.9891 0.9772 0.9904; neighbours 6 O at 1.89–2.23 Å
O ×1 at 0.7892 0.1986 0.9103; neighbours 1 Mg at 1.99 Å, 1 W at 2.09 Å, 3 Ba at 2.53–2.73 Å
O ×1 at 0.8200 0.0733 0.2721; neighbours 1 W at 2.12 Å, 1 Mg at 2.13 Å, 4 Ba at 2.56–3.22 Å
O ×1 at 0.1840 0.8820 0.7071; neighbours 1 Mg at 2.03 Å, 1 W at 2.23 Å, 4 Ba at 2.61–3.13 Å
O ×1 at 0.7020 0.6706 0.8088; neighbours 1 W at 1.89 Å, 5 Ba at 2.96–3.40 Å
O ×1 at 0.2213 0.7888 0.1082; neighbours 1 Mg at 2.07 Å, 1 W at 2.14 Å, 3 Ba at 2.42–2.68 Å
O ×1 at 0.3221 0.2641 0.1481; neighbours 1 W at 1.96 Å, 1 Mg at 2.12 Å, 3 Ba at 2.82–2.89 Å
Volume 181.1 Å³ per formula unit, formation energy -2693 kJ/mol

BaMgW4O8
Space group P-1 (No. 2), 14 atoms in the conventional cell
Cell: a = 5.379 Å, b = 5.522 Å, c = 6.695 Å, α = 89.77 °, β = 87.33 °, γ = 67.47 °
Ba ×1 at 0.0000 0.0000 0.0000; neighbours 12 O at 2.56–3.51 Å
Mg ×1 at 0.0000 0.0000 0.5000; neighbours 6 O at 2.08–2.21 Å
W ×2 at 0.3872 0.3103 0.2815; neighbours 4 O at 1.81–2.16 Å, 2 W at 2.47–2.89 Å
W ×2 at 0.6505 0.5909 0.2927; neighbours 4 O at 1.87–2.30 Å, 2 W at 2.47–2.89 Å
O ×2 at 0.9837 0.3180 0.3260; neighbours 2 W at 1.87–2.16 Å, 1 Mg at 2.08 Å, 1 Ba at 2.78 Å
O ×2 at 0.2529 0.7243 0.2902; neighbours 2 W at 1.98–2.12 Å, 1 Mg at 2.10 Å, 1 Ba at 2.56 Å
O ×2 at 0.6600 0.0009 0.3276; neighbours 2 W at 1.81–2.30 Å, 1 Mg at 2.21 Å, 1 Ba at 2.79 Å
O ×2 at 0.2970 0.3126 0.9862; neighbours 2 W at 1.98–2.06 Å, 3 Ba at 2.76–3.51 Å
Volume 183.5 Å³ per formula unit, formation energy -2462 kJ/mol

Ba3MgWO6
Space group P1 (No. 1), 11 atoms in the conventional cell
Cell: a = 5.684 Å, b = 5.894 Å, c = 6.817 Å, α = 64.96 °, β = 88.05 °, γ = 62.10 °
Ba ×1 at 0.2649 0.4693 0.8291; neighbours 9 O at 2.60–3.46 Å
Ba ×1 at 0.4957 0.0501 0.4088; neighbours 6 O at 2.53–2.91 Å
Ba ×1 at 0.8231 0.3812 0.4409; neighbours 6 O at 2.53–2.77 Å
Mg ×1 at 0.6118 0.7509 0.9320; neighbours 5 O at 1.99–2.27 Å
W ×1 at 0.9958 0.0106 0.9861; neighbours 6 O at 1.95–2.21 Å
O ×1 at 0.8191 0.9471 0.7457; neighbours 1 Mg at 2.07 Å, 1 W at 2.19 Å, 4 Ba at 2.53–3.46 Å
O ×1 at 0.7287 0.8856 0.1335; neighbours 1 W at 2.04 Å, 1 Mg at 2.11 Å, 3 Ba at 2.53–2.99 Å
O ×1 at 0.2376 0.0661 0.7656; neighbours 1 Mg at 1.99 Å, 1 W at 2.03 Å, 4 Ba at 2.58–3.28 Å
O ×1 at 0.3577 0.5894 0.1509; neighbours 1 W at 2.16 Å, 1 Mg at 2.27 Å, 3 Ba at 2.62–2.77 Å
O ×1 at 0.0746 0.1205 0.1967; neighbours 1 W at 1.95 Å, 3 Ba at 2.61–3.04 Å
O ×1 at 0.7162 0.4792 0.7859; neighbours 1 Mg at 2.08 Å, 1 W at 2.21 Å, 4 Ba at 2.60–3.11 Å
Volume 179.0 Å³ per formula unit, formation energy -2665 kJ/mol

* * *

Ba2MgW2O8
Space group P1 (No. 1), 13 atoms in the conventional cell
Cell: a = 3.937 Å, b = 5.619 Å, c = 8.991 Å, α = 88.79 °, β = 79.51 °, γ = 89.26 °
Ba ×1 at 0.1219 0.5198 0.7800; neighbours 11 O at 2.56–3.31 Å
Ba ×1 at 0.7669 0.9931 0.4171; neighbours 6 O at 2.57–2.87 Å
Mg ×1 at 0.1277 0.0975 0.0692; neighbours 5 O at 2.02–2.30 Å
W ×1 at 0.4333 0.5126 0.1517; neighbours 6 O at 1.78–2.11 Å
W ×1 at 0.6149 0.0199 0.8155; neighbours 6 O at 1.85–2.07 Å
O ×1 at 0.5227 0.3046 0.9608; neighbours 1 Mg at 2.04 Å, 2 W at 2.07 Å, 2 Ba at 2.72–2.87 Å
O ×1 at 0.6687 0.7712 0.6744; neighbours 1 W at 1.89 Å, 3 Ba at 2.56–2.61 Å
O ×1 at 0.1005 0.0192 0.8399; neighbours 2 W at 1.96–2.00 Å, 1 Mg at 2.14 Å, 2 Ba at 2.85 Å
O ×1 at 0.9438 0.4818 0.1247; neighbours 2 W at 1.99 Å, 1 Mg at 2.30 Å, 1 Ba at 3.05 Å
O ×1 at 0.6749 0.2426 0.6587; neighbours 1 W at 1.85 Å, 3 Ba at 2.58–2.75 Å
O ×1 at 0.3433 0.6818 0.3199; neighbours 1 W at 1.78 Å, 2 Ba at 2.70–2.87 Å
O ×1 at 0.3389 0.1874 0.2484; neighbours 1 W at 2.02 Å, 1 Mg at 2.02 Å, 2 Ba at 2.67–2.70 Å
O ×1 at 0.5093 0.8139 0.0064; neighbours 2 W at 2.03–2.11 Å, 1 Mg at 2.19 Å, 2 Ba at 3.25–3.31 Å
Volume 195.5 Å³ per formula unit, formation energy -3147 kJ/mol

Ba2MgW2O8
Space group C2 (No. 5), 26 atoms in the conventional cell
Cell: a = 10.121 Å, b = 8.148 Å, c = 7.042 Å, β = 132.48 °
Ba ×4 at 0.7195 0.4871 0.6043; neighbours 8 O at 2.64–2.82 Å
Mg ×2 at 0.5000 0.2773 0.0000; neighbours 6 O at 2.01–2.21 Å
W ×4 at 0.3071 0.0050 0.2031; neighbours 4 O at 1.75–1.92 Å
O ×4 at 0.7429 0.8216 0.6836; neighbours 1 W at 1.92 Å, 1 Mg at 2.01 Å, 2 Ba at 2.67–2.76 Å
O ×4 at 0.2460 0.6700 0.6992; neighbours 1 W at 1.75 Å, 2 Ba at 2.64–2.81 Å
O ×4 at 0.4382 0.0701 0.1240; neighbours 1 W at 1.83 Å, 1 Mg at 2.18 Å, 2 Ba at 2.68–2.79 Å
O ×4 at 0.6068 0.4315 0.8709; neighbours 1 W at 1.88 Å, 1 Mg at 2.21 Å, 2 Ba at 2.72–2.82 Å
Volume 214.1 Å³ per formula unit, formation energy -3218 kJ/mol

Ba2MgW2O8
Space group Pm (No. 6), 13 atoms in the conventional cell
Cell: a = 3.889 Å, b = 5.769 Å, c = 9.270 Å, β = 102.38 °
Ba ×1 at 0.1003 0.0000 0.1951; neighbours 11 O at 2.72–3.02 Å
Ba ×1 at 0.7800 0.5000 0.5669; neighbours 6 O at 2.60–2.75 Å
Mg ×1 at 0.4327 0.5000 0.8663; neighbours 4 O at 1.93–1.97 Å
W ×1 at 0.4264 0.0000 0.8547; neighbours 6 O at 1.95–2.08 Å
W ×1 at 0.5946 0.5000 0.1833; neighbours 6 O at 1.87–2.07 Å
O ×2 at 0.5095 0.2542 0.0170; neighbours 1 Mg at 1.97 Å, 2 W at 2.07 Å, 2 Ba at 2.92 Å
O ×2 at 0.6656 0.7378 0.3229; neighbours 1 W at 1.87 Å, 3 Ba at 2.60–2.72 Å
O ×1 at 0.0898 0.5000 0.1742; neighbours 2 W at 1.95 Å, 2 Ba at 2.89 Å
O ×1 at 0.9302 0.0000 0.8619; neighbours 2 W at 1.95 Å, 1 Ba at 3.02 Å
O ×2 at 0.3562 0.7399 0.7173; neighbours 1 Mg at 1.93 Å, 1 W at 1.95 Å, 2 Ba at 2.75 Å
Volume 203.1 Å³ per formula unit, formation energy -3195 kJ/mol